# Relaxed crystal structure (computed, from a machine-learned potential, ±0.7 kcal/mol per atom)

### TlInCl3
Space group P-1 (No. 2), 10 atoms in the conventional cell
Cell: a = 6.967 Å, b = 7.142 Å, c = 7.836 Å, α = 65.76 °, β = 64.83 °, γ = 61.11 °
Tl ×2 at 0.7189 0.7352 0.7791; neighbours 6 Cl at 3.12–3.50 Å
In ×1 at 0.5000 0.5000 0.5000; neighbours 6 Cl at 3.07–3.11 Å
In ×1 at 0.0000 0.0000 0.0000; neighbours 6 Cl at 2.50 Å
Cl ×2 at 0.2251 0.1923 0.6917; neighbours 2 In at 2.51–3.11 Å, 2 Tl at 3.38–3.50 Å
Cl ×2 at 0.8234 0.3265 0.1375; neighbours 2 In at 2.51–3.07 Å, 2 Tl at 3.15–3.31 Å
Cl ×2 at 0.6835 0.1625 0.8475; neighbours 2 In at 2.50–3.07 Å, 2 Tl at 3.12–3.19 Å
Volume 149.2 Å³ per formula unit, formation energy -135 kcal/mol